# C3H18I9N9Sb2 polymorphs (calculated, ±6 kcal/mol)

a) Cmcm, 759.3 Å³ per formula unit, relative energy 0.4 kcal/mol
   Sb: 6 I at 2.86–3.22 Å
   H: 1 N at 1.01 Å
   C: 3 N at 1.33 Å
   I: 1 to 2 Sb at 2.86–3.22 Å
   N: 2 H at 1.01 Å, 1 C at 1.33 Å
b) Cmcm, 740.1 Å³ per formula unit, relative energy 0.0 kcal/mol
   Sb: 6 I at 2.84–3.24 Å
   H: 1 N at 1.01 Å
   C: 3 N at 1.33 Å
   I: 1 to 2 Sb at 2.84–3.24 Å
   N: 2 H at 1.01 Å, 1 C at 1.33 Å

* * *

# Mixtures of solids and their lowest-energy products at 0 K

SbI3 + TiI4: no products of lower energy found

Al2Se3 + ThSe2: no products of lower energy found

4 SbBr3 + 3 Hf = 4 Sb + 3 HfBr4
Formation energies (eV): SbBr3 -2.60; Hf 0.00; Sb 0.00; HfBr4 -7.34.
ΔE = 4×(0.00) + 3×(-7.34) − 4×(-2.60) − 3×(0.00) = -11.62 ± 0.4 eV

2 BF3 + 3 Ti = TiB2 + 2 TiF3
Formation energies (eV): BF3 -12.12; Ti 0.00; TiB2 -3.17; TiF3 -14.37.
ΔE = 1×(-3.17) + 2×(-14.37) − 2×(-12.12) − 3×(0.00) = -7.67 ± 0.2 eV

* * *

SbI3 + 3 Ag = Sb + 3 AgI
Formation energies (kJ/mol): SbI3 -126; Ag 0; Sb 0; AgI -62.
ΔE = 1×(0) + 3×(-62) − 1×(-126) − 3×(0) = -60 ± 13 kJ/mol

ScF3 + XeF2: no products of lower energy found

IrS2 + SnS: no products of lower energy found